## Crystal structures (computed, ±0.05 eV/atom)

Li7V4P9O32
Space group Cc (No. 9), 208 atoms in the conventional cell
Cell: a = 19.223 Å, b = 19.169 Å, c = 6.317 Å, β = 90.03 °
Li ×4 at 0.7495 0.2500 0.0928
Li ×4 at 0.4999 1.0000 0.8625
Li ×4 at 0.9304 0.3223 0.1852
Li ×4 at 0.0696 0.3223 0.6855
Li ×4 at 0.3225 0.5713 0.8130
Li ×4 at 0.5000 0.4998 0.6345
Li ×4 at 0.1778 0.0713 0.3133
V ×4 at 0.2110 0.5901 0.3774
V ×4 at 0.9093 0.2107 0.6187
V ×4 at 0.0909 0.2106 0.1192
V ×4 at 0.2890 0.0901 0.8772
P ×4 at 0.2501 0.7500 0.5042
P ×4 at 0.9356 0.3724 0.6131
P ×4 at 0.1780 0.5735 0.8651
P ×4 at 0.0644 0.3723 0.1131
P ×4 at 0.9277 0.1773 0.1309
P ×4 at 0.3724 0.5637 0.3831
P ×4 at 0.0726 0.1773 0.6312
P ×4 at 0.1277 0.0637 0.8834
P ×4 at 0.3221 0.0735 0.3650
O ×4 at 0.8902 0.3814 0.8266
O ×4 at 0.8865 0.3700 0.4243
O ×4 at 0.2497 0.6871 0.3503
O ×4 at 0.8148 0.2502 0.6437
O ×4 at 0.9882 0.4298 0.6096
O ×4 at 0.0117 0.4296 0.1095
O ×4 at 0.2084 0.6020 0.0664
O ×4 at 0.2281 0.5892 0.6845
O ×4 at 0.1573 0.5021 0.3748
O ×4 at 0.9689 0.3010 0.6451
O ×4 at 0.9116 0.2278 0.3107
O ×4 at 0.8994 0.2078 0.9298
O ×4 at 0.1099 0.3815 0.3266
O ×4 at 0.0313 0.3009 0.1452
O ×4 at 0.1135 0.3701 0.9244
O ×4 at 0.3695 0.6132 0.5712
O ×4 at 0.3010 0.5306 0.3497
O ×4 at 0.3819 0.6094 0.1697
O ×4 at 0.9973 0.1561 0.6221
O ×4 at 0.0029 0.1560 0.1229
O ×4 at 0.0886 0.2278 0.8112
O ×4 at 0.1012 0.2079 0.4306
O ×4 at 0.4295 0.5110 0.3878
O ×4 at 0.1856 0.2500 0.1447
O ×4 at 0.1182 0.1093 0.6701
O ×4 at 0.1306 0.1131 0.0716
O ×4 at 0.2500 0.1869 0.8503
O ×4 at 0.0705 0.0110 0.8881
O ×4 at 0.1990 0.0305 0.8500
O ×4 at 0.2720 0.0891 0.1843
O ×4 at 0.2916 0.1020 0.5662
O ×4 at 0.3429 0.0021 0.8748
Volume 582.0 Å³ per formula unit, formation energy -2.592 eV/atom

AgVS2O8
Space group C2/m (No. 12), 24 atoms in the conventional cell
Cell: a = 8.061 Å, b = 5.156 Å, c = 7.214 Å, β = 90.45 °
V ×2 at 0.0000 0.0000 0.0000
Ag ×2 at 0.5000 0.5000 0.5000
S ×4 at 0.3592 0.0000 0.2166
O ×4 at 0.2855 0.0000 0.3969
O ×8 at 0.4684 0.2326 0.1966
O ×4 at 0.2409 0.0000 0.0614
Volume 149.9 Å³ per formula unit, formation energy -1.645 eV/atom

CaYHg2
Space group Fm-3m (No. 225), 16 atoms in the conventional cell
Cell: a = 7.364 Å
Ca ×4 at 0.0000 0.0000 0.0000
Y ×4 at 0.5000 0.5000 0.5000
Hg ×8 at 0.7500 0.7500 0.7500
Volume 99.8 Å³ per formula unit, formation energy -0.640 eV/atom

ZnVSF5
Space group P-1 (No. 2), 16 atoms in the conventional cell
Cell: a = 6.008 Å, b = 6.408 Å, c = 8.399 Å, α = 95.97 °, β = 105.96 °, γ = 109.04 °
V ×1 at 0.5000 0.5000 0.5000
V ×1 at 0.0000 0.0000 0.5000
Zn ×2 at 0.1535 0.5828 0.7407
S ×2 at 0.1597 0.6267 0.0180
F ×2 at 0.8296 0.1352 0.3482
F ×2 at 0.1951 0.5361 0.4048
F ×2 at 0.5359 0.4189 0.2858
F ×2 at 0.0548 0.2128 0.6761
F ×2 at 0.3062 0.1758 0.4802
Volume 143.6 Å³ per formula unit, formation energy -2.400 eV/atom

LiFeTiO4
Space group Imma (No. 74), 28 atoms in the conventional cell
Cell: a = 5.866 Å, b = 5.888 Å, c = 8.390 Å
Li ×4 at 0.2500 0.7500 0.7500
Ti ×4 at 0.0000 0.0000 0.0000
Fe ×4 at 0.2500 0.2500 0.7500
O ×8 at 0.5000 0.4855 0.7318
O ×8 at 0.7809 0.2500 0.9941
Volume 72.4 Å³ per formula unit, formation energy -2.440 eV/atom

K2TlNiF6
Space group Fm-3m (No. 225), 40 atoms in the conventional cell
Cell: a = 8.558 Å
K ×8 at 0.7500 0.2500 0.7500
Tl ×4 at 0.5000 0.5000 0.5000
Ni ×4 at 0.5000 0.0000 0.5000
F ×24 at 0.5000 0.5000 0.2312
Volume 156.7 Å³ per formula unit, formation energy -2.363 eV/atom